## Relaxed crystal structures (calculated, ±0.03 eV/atom)

### LiTi4O8
Space group C2 (No. 5), 26 atoms in the conventional cell
Cell: a = 12.466 Å, b = 3.783 Å, c = 6.429 Å, β = 107.79 °
Li ×2 at 0.0000 0.2617 0.0000; neighbours 4 O at 1.91–2.29 Å
Ti ×4 at 0.2024 0.5135 0.2851; neighbours 6 O at 1.75–2.24 Å
Ti ×4 at 0.0988 0.5248 0.6774; neighbours 6 O at 1.87–2.12 Å, 1 Ti at 2.80 Å
O ×4 at 0.3658 0.5067 0.3051; neighbours 3 Ti at 1.87–2.00 Å
O ×4 at 0.1361 0.4982 0.0025; neighbours 2 Ti at 1.75–2.00 Å, 1 Li at 1.91 Å
O ×4 at 0.2639 0.5090 0.6515; neighbours 4 Ti at 1.94–2.24 Å
O ×4 at 0.0588 0.4819 0.3485; neighbours 3 Ti at 1.93–2.02 Å, 1 Li at 2.29 Å
Volume 144.4 Å³ per formula unit, formation energy -3.124 eV/atom

### Mg2Mo3O8
Space group P6_3mc (No. 186), 26 atoms in the conventional cell
Cell: a = 5.738 Å, c = 10.271 Å
Mg ×2 at 0.3333 0.6667 0.0777; neighbours 4 O at 1.89 Å
Mg ×2 at 0.3333 0.6667 0.4726; neighbours 6 O at 2.06–2.17 Å
Mo ×6 at 0.1820 0.8180 0.7572; neighbours 6 O at 1.99–2.07 Å, 2 Mo at 2.60 Å
O ×2 at 0.0000 0.0000 0.6597; neighbours 3 Mo at 2.07 Å
O ×2 at 0.3333 0.6667 0.8937; neighbours 1 Mg at 1.89 Å, 3 Mo at 2.06 Å
O ×6 at 0.4830 0.5170 0.6262; neighbours 2 Mg at 1.89–2.17 Å, 2 Mo at 2.01 Å
O ×6 at 0.1696 0.8304 0.3500; neighbours 2 Mo at 1.99 Å, 1 Mg at 2.06 Å
Volume 146.4 Å³ per formula unit, formation energy -2.354 eV/atom

## Relaxed crystal structures (±0.05 eV per atom)

### Rb2Mo3SeO12
Space group P6_3 (No. 173), 36 atoms in the conventional cell
Cell: a = 7.268 Å, c = 11.839 Å
Rb ×2 at 0.6667 0.3333 0.4472; neighbours 9 O at 2.96–3.53 Å
Rb ×2 at 0.3333 0.6667 0.5699; neighbours 15 O at 2.88–3.71 Å
Mo ×6 at 0.1325 0.3402 0.2306; neighbours 6 O at 1.71–2.15 Å
Se ×2 at 0.0000 0.0000 0.9976; neighbours 3 O at 1.70 Å
O ×6 at 0.2035 0.4099 0.3682; neighbours 1 Mo at 1.71 Å, 1 Rb at 2.88 Å
O ×6 at 0.1265 0.2453 0.0582; neighbours 1 Se at 1.70 Å, 1 Mo at 2.15 Å, 3 Rb at 2.96–3.71 Å
O ×6 at 0.0858 0.5476 0.1814; neighbours 2 Mo at 1.80–2.11 Å, 2 Rb at 2.95–3.18 Å
O ×6 at 0.8689 0.1228 0.2455; neighbours 2 Mo at 1.78–2.11 Å, 2 Rb at 3.33–3.53 Å
Volume 270.8 Å³ per formula unit, formation energy -34.90 eV per formula unit

### ErTl3
Space group Pm-3m (No. 221), 4 atoms in the conventional cell
Cell: a = 4.630 Å
Er ×1 at 0.0000 0.0000 0.0000; neighbours 12 Tl at 3.27 Å, 6 Er at 4.63 Å
Tl ×3 at 0.0000 0.5000 0.5000; neighbours 8 Tl at 3.27 Å, 4 Er at 3.27 Å
Volume 99.2 Å³ per formula unit, formation energy -1.48 eV per formula unit
Same arrangement of atoms: GdIr3, ZrAl3, TmGa3, ScIr3